Relaxed crystal structure (computed, ±3 kJ/mol per atom)

### CdC2O4
Space group P2_1/c (No. 14), 14 atoms in the conventional cell
Cell: a = 5.800 Å, b = 5.223 Å, c = 6.311 Å, β = 122.74 °
Cd ×2; neighbours 6 O at 2.24–2.33 Å
C ×4; neighbours 2 O at 1.24–1.26 Å, 1 C at 1.55 Å
O ×4; neighbours 1 C at 1.24 Å, 1 Cd at 2.24 Å
O ×4; neighbours 1 C at 1.26 Å, 2 Cd at 2.31–2.33 Å
Volume 80.4 Å³ per formula unit, formation energy -917 kJ/mol

Relaxed crystal structures

CdCO3
Space group R32 (No. 155), 15 atoms in the conventional cell
Cell: a = 4.832 Å, c = 8.494 Å
Cd ×3 at 0.6667 0.3333 0.8333; neighbours 6 O at 2.29 Å
C ×3 at 0.3333 0.6667 0.6667; neighbours 3 O at 1.28 Å
O ×9 at 0.0677 0.4010 0.6667; neighbours 1 C at 1.28 Å, 2 Cd at 2.29 Å
Volume 57.3 Å³ per formula unit, formation energy −750 kJ/mol

Ce5C2Cl9
Space group P-1 (No. 2), 32 atoms in the conventional cell
Cell: a = 8.518 Å, b = 8.569 Å, c = 11.746 Å, α = 84.99 °, β = 85.48 °, γ = 61.23 °
Ce ×2 at 0.1018 0.7046 0.0093; neighbours 1 C at 2.31 Å, 7 Cl at 2.82–3.50 Å
Ce ×2 at 0.8728 0.7302 0.7278; neighbours 2 C at 2.43–2.46 Å, 7 Cl at 2.88–3.33 Å
Ce ×2 at 0.7654 0.0787 0.2577; neighbours 2 C at 2.45 Å, 6 Cl at 2.83–3.17 Å
Ce ×2 at 0.6070 0.5997 0.2153; neighbours 2 C at 2.43–2.49 Å, 7 Cl at 2.83–3.39 Å
Ce ×2 at 0.7922 0.3189 0.5096; neighbours 1 C at 2.32 Å, 7 Cl at 2.85–3.29 Å
C ×2 at 0.8247 0.3144 0.3117; neighbours 1 C at 1.47 Å, 4 Ce at 2.32–2.49 Å
C ×2 at 0.8567 0.3032 0.1870; neighbours 1 C at 1.47 Å, 4 Ce at 2.31–2.46 Å
Cl ×2 at 0.0840 0.3349 0.7684; neighbours 4 Ce at 2.97–3.17 Å
Cl ×2 at 0.2173 0.3309 0.0312; neighbours 4 Ce at 2.85–3.29 Å
Cl ×2 at 0.5422 0.6792 0.4484; neighbours 3 Ce at 2.83–2.85 Å
Cl ×2 at 0.2237 0.9590 0.9800; neighbours 3 Ce at 2.82–2.89 Å
Cl ×2 at 0.8261 0.9472 0.4959; neighbours 4 Ce at 2.91–3.10 Å
Cl ×2 at 0.5143 0.0134 0.7722; neighbours 3 Ce at 2.88–2.97 Å
Cl ×2 at 0.1604 0.8691 0.2558; neighbours 5 Ce at 2.95–3.50 Å
Cl ×1 at 0.5000 0.5000 0.0000; neighbours 4 Ce at 2.97–3.07 Å
Cl ×1 at 0.0000 0.5000 0.5000; neighbours 4 Ce at 2.85–3.26 Å
Cl ×2 at 0.6092 0.5856 0.7223; neighbours 4 Ce at 2.98–3.29 Å
Volume 374.0 Å³ per formula unit, formation energy −3437 kJ/mol

Ce8C8Cl5
Space group P2_1/c (No. 14), 42 atoms in the conventional cell
Cell: a = 7.620 Å, b = 16.671 Å, c = 6.770 Å, β = 104.48 °
Ce ×4 at 0.4204 0.6951 0.3681; neighbours 6 C at 2.59–2.75 Å, 3 Cl at 2.93–3.27 Å
Ce ×4 at 0.3450 0.9314 0.3752; neighbours 5 C at 2.40–2.71 Å, 3 Cl at 2.89–3.17 Å
Ce ×4 at 0.2717 0.0508 0.8845; neighbours 5 C at 2.39–2.90 Å, 3 Cl at 3.01–3.18 Å
Ce ×4 at 0.1966 0.3274 0.8967; neighbours 4 C at 2.40–2.69 Å, 4 Cl at 2.98–3.74 Å
C ×4 at 0.4556 0.3401 0.2368; neighbours 1 C at 1.35 Å, 5 Ce at 2.40–2.75 Å
C ×4 at 0.6560 0.7151 0.7130; neighbours 1 C at 1.35 Å, 5 Ce at 2.40–2.90 Å
C ×4 at 0.5251 0.4611 0.7229; neighbours 1 C at 1.35 Å, 5 Ce at 2.39–2.73 Å
C ×4 at 0.5979 0.9141 0.7187; neighbours 1 C at 1.35 Å, 5 Ce at 2.40–2.71 Å
Cl ×4 at 0.0830 0.9023 0.9761; neighbours 5 Ce at 2.97–3.27 Å
Cl ×4 at 0.1429 0.7037 0.9720; neighbours 5 Ce at 2.89–3.74 Å
Cl ×2 at 0.0000 0.5000 0.0000; neighbours 6 Ce at 3.01–3.40 Å
Volume 416.4 Å³ per formula unit, formation energy −2466 kJ/mol

Ce3CCl5
Space group C2/c (No. 15), 72 atoms in the conventional cell
Cell: a = 13.857 Å, b = 8.643 Å, c = 15.681 Å, β = 97.83 °
Ce ×8 at 0.3592 0.3561 0.5475; neighbours 2 C at 2.42–2.45 Å, 5 Cl at 2.91–3.24 Å
Ce ×8 at 0.2166 0.1260 0.7036; neighbours 1 C at 2.31 Å, 6 Cl at 2.87–3.12 Å
Ce ×8 at 0.3739 0.9119 0.5636; neighbours 1 C at 2.30 Å, 6 Cl at 2.80–3.24 Å
C ×8 at 0.7293 0.8820 0.4290; neighbours 4 Ce at 2.30–2.45 Å
Cl ×8 at 0.5222 0.6218 0.5985; neighbours 4 Ce at 2.96–3.24 Å
Cl ×8 at 0.7610 0.8596 0.0957; neighbours 4 Ce at 2.90–3.12 Å
Cl ×8 at 0.6307 0.6491 0.2632; neighbours 3 Ce at 2.87–2.95 Å
Cl ×8 at 0.4802 0.8615 0.4180; neighbours 3 Ce at 2.80–2.91 Å
Cl ×8 at 0.6256 0.0909 0.2536; neighbours 3 Ce at 2.87–2.91 Å
Volume 232.6 Å³ per formula unit, formation energy −1901 kJ/mol